## Crystal structures (calculated, ±0.07 eV/atom)

Th3W
Space group Imm2 (No. 44), 8 atoms in the conventional cell
Cell: a = 3.690 Å, b = 10.848 Å, c = 5.543 Å
Th ×4 at 0.5000 0.7178 0.0018; neighbours 4 W at 3.00–4.16 Å, 11 Th at 3.40–4.72 Å
Th ×2 at 0.0000 0.0000 0.0017; neighbours 4 W at 3.30–3.36 Å, 10 Th at 3.57–3.69 Å
W ×2 at 0.0000 0.5000 0.9944; neighbours 12 Th at 3.00–4.16 Å, 2 W at 3.69 Å
Volume 110.9 Å³ per formula unit, formation energy 0.380 eV/atom

Ho6MnTe2
Space group P-62m (No. 189), 9 atoms in the conventional cell
Cell: a = 8.137 Å, c = 4.060 Å
Ho ×3 at 0.3985 0.3985 0.5000; neighbours 4 Te at 3.21 Å, 1 Mn at 3.24 Å, 12 Ho at 3.48–4.31 Å
Ho ×3 at 0.7599 0.7599 0.0000; neighbours 2 Mn at 2.82 Å, 2 Te at 3.16 Å, 10 Ho at 3.38–4.06 Å
Mn ×1 at 0.0000 0.0000 0.5000; neighbours 9 Ho at 2.82–3.24 Å
Te ×2 at 0.6667 0.3333 0.0000; neighbours 9 Ho at 3.16–3.21 Å
Volume 232.8 Å³ per formula unit, formation energy -0.699 eV/atom
Same arrangement of atoms: Dy6FeSb2, Y6MnBi2, Er6RuTe2, Y6FeSb2

Na3Ni2C2P2O14
Space group P2_1 (No. 4), 46 atoms in the conventional cell
Cell: a = 10.002 Å, b = 6.270 Å, c = 10.031 Å, β = 118.26 °
Na ×2 at 0.7575 0.4478 0.2506; neighbours 7 O at 2.20–2.94 Å
Na ×2 at 0.7424 0.9839 0.7444; neighbours 7 O at 2.25–2.85 Å
Na ×2 at 0.7431 0.5230 0.7451; neighbours 7 O at 2.25–2.84 Å
Ni ×2 at 0.9314 0.7531 0.1546; neighbours 6 O at 1.88–1.96 Å
Ni ×2 at 0.5634 0.2546 0.8473; neighbours 6 O at 1.89–1.96 Å
P ×2 at 0.9303 0.2506 0.0726; neighbours 4 O at 1.53–1.56 Å
P ×2 at 0.5743 0.7509 0.9310; neighbours 4 O at 1.52–1.54 Å
C ×2 at 0.8985 0.2512 0.5858; neighbours 3 O at 1.21–1.32 Å
C ×2 at 0.3966 0.2519 0.5871; neighbours 3 O at 1.22–1.31 Å
O ×2 at 0.9537 0.7469 0.3524; neighbours 1 C at 1.30 Å, 1 Ni at 1.89 Å, 1 Na at 2.55 Å
O ×2 at 0.9439 0.0599 0.1728; neighbours 1 P at 1.53 Å, 1 Ni at 1.93 Å, 1 Na at 2.84 Å
O ×2 at 0.9443 0.4421 0.1739; neighbours 1 P at 1.54 Å, 1 Ni at 1.96 Å, 2 Na at 2.33–2.85 Å
O ×2 at 0.7199 0.7394 0.0807; neighbours 1 P at 1.52 Å, 1 Ni at 1.88 Å, 1 Na at 2.40 Å
O ×2 at 0.5606 0.2586 0.0345; neighbours 1 P at 1.54 Å, 1 Ni at 1.89 Å, 1 Na at 2.44 Å
O ×2 at 0.9328 0.7532 0.9613; neighbours 1 P at 1.56 Å, 1 Ni at 1.95 Å, 2 Na at 2.55 Å
O ×2 at 0.7832 0.2545 0.9228; neighbours 1 P at 1.53 Å, 1 Ni at 1.96 Å, 2 Na at 2.34 Å
O ×2 at 0.5659 0.9430 0.8319; neighbours 1 P at 1.54 Å, 1 Ni at 1.96 Å, 2 Na at 2.33–2.94 Å
O ×2 at 0.5612 0.5636 0.8264; neighbours 1 P at 1.54 Å, 1 Ni at 1.95 Å, 1 Na at 2.33 Å
O ×2 at 0.8613 0.2533 0.6958; neighbours 1 C at 1.32 Å, 1 Ni at 1.90 Å, 2 Na at 2.25 Å
O ×2 at 0.3566 0.2482 0.6927; neighbours 1 C at 1.30 Å, 1 Ni at 1.91 Å, 1 Na at 2.41 Å
O ×2 at 0.5453 0.2541 0.6502; neighbours 1 C at 1.31 Å, 1 Ni at 1.90 Å, 2 Na at 2.43 Å
O ×2 at 0.6886 0.7525 0.5497; neighbours 1 C at 1.22 Å, 2 Na at 2.28 Å
O ×2 at 0.1914 0.7540 0.5477; neighbours 1 C at 1.21 Å, 1 Na at 2.20 Å
Volume 277.1 Å³ per formula unit, formation energy -1.816 eV/atom

LiWRu2
Space group Fm-3m (No. 225), 16 atoms in the conventional cell
Cell: a = 5.987 Å
Li ×4 at 0.0000 0.0000 0.0000; neighbours 8 Ru at 2.59 Å, 6 W at 2.99 Å
Ru ×8 at 0.7500 0.7500 0.7500; neighbours 4 W at 2.59 Å, 4 Li at 2.59 Å, 6 Ru at 2.99 Å
W ×4 at 0.5000 0.5000 0.5000; neighbours 8 Ru at 2.59 Å, 6 Li at 2.99 Å
Volume 53.7 Å³ per formula unit, formation energy 0.021 eV/atom
Same arrangement of atoms: CaAg2In, Zr2TcCo, Ta2VOs, Tm2TcCu

Ca4GaSi3
Space group Pmm2 (No. 25), 8 atoms in the conventional cell
Cell: a = 3.991 Å, b = 4.495 Å, c = 10.773 Å
Ca ×1 at 0.0000 0.5000 0.3641; neighbours 6 Si at 3.10–3.15 Å, 1 Ga at 3.17 Å, 8 Ca at 3.57–3.99 Å
Ca ×1 at 0.0000 0.0000 0.8585; neighbours 5 Si at 3.09–3.12 Å, 2 Ga at 3.20 Å, 8 Ca at 3.63–3.99 Å
Ca ×1 at 0.5000 0.0000 0.1404; neighbours 4 Ga at 3.10 Å, 3 Si at 3.15–3.22 Å, 8 Ca at 3.63–3.99 Å
Ca ×1 at 0.5000 0.5000 0.6391; neighbours 7 Si at 3.10–3.16 Å, 8 Ca at 3.57–3.99 Å
Ga ×1 at 0.0000 0.5000 0.0698; neighbours 2 Si at 2.52 Å, 7 Ca at 3.10–3.20 Å
Si ×1 at 0.0000 0.0000 0.5686; neighbours 2 Si at 2.47 Å, 7 Ca at 3.10–3.15 Å
Si ×1 at 0.5000 0.0000 0.4331; neighbours 2 Si at 2.47 Å, 7 Ca at 3.10–3.16 Å
Si ×1 at 0.5000 0.5000 0.9265; neighbours 2 Ga at 2.52 Å, 7 Ca at 3.09–3.22 Å
Volume 193.3 Å³ per formula unit, formation energy -0.528 eV/atom

V2NO5
Space group C2/m (No. 12), 32 atoms in the conventional cell
Cell: a = 11.629 Å, b = 3.620 Å, c = 10.993 Å, β = 95.12 °
V ×4 at 0.2152 0.0000 0.8603; neighbours 6 O at 1.57–2.66 Å
V ×4 at 0.0777 0.0000 0.1377; neighbours 6 O at 1.57–2.42 Å
N ×4 at 0.4646 0.0000 0.4634; neighbours 1 N at 1.10 Å
O ×4 at 0.1140 0.5000 0.1115; neighbours 3 V at 1.89–1.98 Å
O ×4 at 0.3096 0.5000 0.2822; neighbours 1 V at 1.57 Å
O ×4 at 0.0734 0.0000 0.9169; neighbours 3 V at 1.81–2.42 Å
O ×4 at 0.2479 0.0000 0.1028; neighbours 4 V at 1.90–2.66 Å
O ×4 at 0.0770 0.0000 0.2807; neighbours 1 V at 1.57 Å
Volume 115.2 Å³ per formula unit, formation energy -2.018 eV/atom